Relaxed crystal structures (calculated, from a machine-learned potential, ±1.2 kcal/mol per atom)

### Gd2RuPd
Space group Fm-3m (No. 225), 16 atoms in the conventional cell
Cell: a = 6.901 Å
Gd ×8; neighbours 4 Ru at 2.99 Å, 4 Pd at 2.99 Å, 18 Gd at 3.45–4.88 Å
Pd ×4; neighbours 8 Gd at 2.99 Å, 6 Ru at 3.45 Å
Ru ×4; neighbours 8 Gd at 2.99 Å, 6 Pd at 3.45 Å
Volume 82.2 Å³ per formula unit, formation energy −51 kcal/mol

---

### GdPd2Si2
Space group I4/mmm (No. 139), 10 atoms in the conventional cell
Cell: a = 4.121 Å, c = 9.920 Å
Gd ×2; neighbours 10 Si at 3.14–3.79 Å, 8 Pd at 3.22 Å, 4 Gd at 4.12 Å
Si ×4; neighbours 1 Si at 2.33 Å, 4 Pd at 2.44 Å, 5 Gd at 3.14–3.79 Å
Pd ×4; neighbours 4 Si at 2.44 Å, 4 Pd at 2.91 Å, 4 Gd at 3.22 Å
Volume 84.2 Å³ per formula unit, formation energy −112 kcal/mol

---

### GdPdSn
Space group Pnma (No. 62), 12 atoms in the conventional cell
Cell: a = 7.212 Å, b = 4.595 Å, c = 7.874 Å
Gd ×4; neighbours 6 Pd at 3.08–3.37 Å, 6 Sn at 3.17–3.29 Å, 6 Gd at 3.68–4.60 Å
Sn ×4; neighbours 4 Pd at 2.67–2.85 Å, 6 Gd at 3.17–3.29 Å
Pd ×4; neighbours 4 Sn at 2.67–2.85 Å, 6 Gd at 3.08–3.37 Å
Volume 65.2 Å³ per formula unit, formation energy −72 kcal/mol

---

### PmGd3
Space group Pm-3m (No. 221), 4 atoms in the conventional cell
Cell: a = 5.052 Å
Pm ×1; neighbours 12 Gd at 3.57 Å
Gd ×3; neighbours 8 Gd at 3.57 Å, 4 Pm at 3.57 Å
Volume 128.9 Å³ per formula unit, formation energy 3 kcal/mol

---

### Pm3Gd
Space group I4/mmm (No. 139), 8 atoms in the conventional cell
Cell: a = 5.052 Å, c = 10.109 Å
Pm ×4; neighbours 8 Pm at 3.57 Å, 4 Gd at 3.57 Å
Pm ×2; neighbours 4 Gd at 3.57 Å, 8 Pm at 3.57 Å
Gd ×2; neighbours 12 Pm at 3.57 Å
Volume 129.0 Å³ per formula unit, formation energy 2 kcal/mol

---

### Pm3Gd
Space group Pm-3m (No. 221), 4 atoms in the conventional cell
Cell: a = 5.053 Å
Pm ×3; neighbours 4 Gd at 3.57 Å, 8 Pm at 3.57 Å
Gd ×1; neighbours 12 Pm at 3.57 Å
Volume 129.0 Å³ per formula unit, formation energy 2 kcal/mol

* * *

Relaxed crystal structures (±0.05 eV/atom)

PrGdZn2
Space group P4/mmm (No. 123), 4 atoms in the conventional cell
Cell: a = 3.610 Å, c = 7.266 Å
Pr ×1 at 0.0000 0.0000 0.5000; neighbours 8 Zn at 3.18 Å, 4 Pr at 3.61 Å, 2 Gd at 3.63 Å
Gd ×1 at 0.0000 0.0000 0.0000; neighbours 8 Zn at 3.09 Å, 4 Gd at 3.61 Å, 2 Pr at 3.63 Å
Zn ×2 at 0.5000 0.5000 0.2390; neighbours 4 Gd at 3.09 Å, 4 Pr at 3.18 Å
Volume 94.7 Å³ per formula unit, formation energy -0.344 eV/atom

---

Gd3Pt
Space group Pnma (No. 62), 16 atoms in the conventional cell
Cell: a = 7.189 Å, b = 9.618 Å, c = 6.407 Å
Gd ×8 at 0.1798 0.0604 0.3292; neighbours 3 Pt at 2.89–3.36 Å, 11 Gd at 3.55–4.03 Å
Gd ×4 at 0.0293 0.2500 0.8639; neighbours 3 Pt at 2.85–3.84 Å, 12 Gd at 3.56–4.03 Å
Pt ×4 at 0.3850 0.2500 0.0587; neighbours 9 Gd at 2.85–3.84 Å
Volume 110.8 Å³ per formula unit, formation energy -0.642 eV/atom

---

GdPt2
Space group Fd-3m (No. 227), 24 atoms in the conventional cell, origin choice 2
Cell: a = 7.622 Å
Gd ×8 at 0.6250 0.1250 0.1250; neighbours 12 Pt at 3.16 Å, 4 Gd at 3.30 Å
Pt ×16 at 0.5000 0.5000 0.0000; neighbours 6 Pt at 2.69 Å, 6 Gd at 3.16 Å
Volume 55.3 Å³ per formula unit, formation energy -1.081 eV/atom
Same arrangement of atoms: Mg2Eu, PuCo2, HfNi2, HoRh2